## Crystal structures (computed, ±1.2 kcal/mol per atom)

GaH7N2F4
Space group P-1 (No. 2), 28 atoms in the conventional cell
Cell: a = 6.101 Å, b = 6.241 Å, c = 7.348 Å, α = 67.04 °, β = 68.17 °, γ = 65.96 °
Ga ×1 at 0.0000 0.0000 0.0000; neighbours 4 F at 1.86–1.98 Å, 2 N at 2.01 Å
Ga ×1 at 0.0000 0.0000 0.5000; neighbours 6 F at 1.87–1.92 Å
H ×2 at 0.2557 0.1866 0.0692; neighbours 1 N at 1.02 Å
H ×2 at 0.3580 0.5247 0.2058; neighbours 1 N at 1.03 Å
H ×2 at 0.5732 0.3699 0.3404; neighbours 1 N at 1.02 Å
H ×2 at 0.3693 0.2435 0.3627; neighbours 1 N at 1.03 Å
H ×2 at 0.8560 0.6219 0.1298; neighbours 1 N at 1.02 Å
H ×2 at 0.6150 0.8643 0.1573; neighbours 1 N at 1.02 Å
H ×2 at 0.2748 0.4808 0.4596; neighbours 1 N at 1.02 Å
N ×2 at 0.7799 0.8011 0.0598; neighbours 3 H at 1.02 Å, 1 Ga at 2.01 Å
N ×2 at 0.3930 0.4052 0.3437; neighbours 4 H at 1.02 Å
F ×2 at 0.7232 0.2766 0.0067; neighbours 1 Ga at 1.86 Å
F ×2 at 0.0518 0.0870 0.7012; neighbours 2 Ga at 1.92–1.98 Å
F ×2 at 0.8878 0.3329 0.3620; neighbours 1 Ga at 1.88 Å
F ×2 at 0.3245 0.9888 0.3467; neighbours 1 Ga at 1.87 Å
Volume 113.8 Å³ per formula unit, formation energy -449 kcal/mol

---

LiMn3O4
Space group C2/m (No. 12), 16 atoms in the conventional cell
Cell: a = 6.145 Å, b = 8.517 Å, c = 3.090 Å, β = 91.24 °
Li ×2 at 0.0000 0.5000 0.5000; neighbours 6 O at 2.11–2.37 Å
Mn ×2 at 0.0000 0.0000 0.5000; neighbours 6 O at 1.95–2.32 Å
Mn ×4 at 0.7500 0.2500 0.0000; neighbours 6 O at 2.14–2.21 Å
O ×4 at 0.7625 0.0000 0.0722; neighbours 4 Mn at 1.95–2.32 Å, 2 Li at 2.11–2.37 Å
O ×4 at 0.0000 0.7693 0.5000; neighbours 5 Mn at 1.97–2.21 Å, 1 Li at 2.29 Å
Volume 80.8 Å³ per formula unit, formation energy -386 kcal/mol

---

LiAg2Sb
Space group Fm-3m (No. 225), 16 atoms in the conventional cell
Cell: a = 6.646 Å
Li ×4 at 0.0000 0.0000 0.5000; neighbours 8 Ag at 2.88 Å, 6 Sb at 3.32 Å
Ag ×8 at 0.7500 0.2500 0.2500; neighbours 4 Sb at 2.88 Å, 4 Li at 2.88 Å, 6 Ag at 3.32 Å
Sb ×4 at 0.0000 0.0000 0.0000; neighbours 8 Ag at 2.88 Å, 6 Li at 3.32 Å
Volume 73.4 Å³ per formula unit, formation energy -20 kcal/mol

---

CeSi
Space group Pnma (No. 62), 8 atoms in the conventional cell
Cell: a = 8.214 Å, b = 3.920 Å, c = 5.880 Å
Ce ×4 at 0.1800 0.7500 0.3851; neighbours 7 Si at 3.06–3.22 Å, 10 Ce at 3.72–4.40 Å
Si ×4 at 0.0346 0.7500 0.8796; neighbours 2 Si at 2.48 Å, 7 Ce at 3.06–3.22 Å
Volume 47.3 Å³ per formula unit, formation energy -38 kcal/mol

---

K4GeO4
Space group P-1 (No. 2), 18 atoms in the conventional cell
Cell: a = 6.282 Å, b = 6.382 Å, c = 9.252 Å, α = 72.61 °, β = 80.29 °, γ = 66.61 °
K ×2 at 0.7507 0.9185 0.3467; neighbours 6 O at 2.64–3.35 Å
K ×2 at 0.2826 0.5351 0.8743; neighbours 6 O at 2.65–3.12 Å
K ×2 at 0.7804 0.0032 0.9427; neighbours 5 O at 2.59–2.80 Å
K ×2 at 0.2524 0.7305 0.4629; neighbours 5 O at 2.56–3.49 Å
Ge ×2 at 0.2369 0.3422 0.2515; neighbours 4 O at 1.76 Å
O ×2 at 0.3884 0.3309 0.3996; neighbours 1 Ge at 1.76 Å, 5 K at 2.56–3.12 Å
O ×2 at 0.9423 0.8270 0.6858; neighbours 1 Ge at 1.77 Å, 6 K at 2.62–3.35 Å
O ×2 at 0.5438 0.7916 0.8770; neighbours 1 Ge at 1.78 Å, 5 K at 2.59–2.75 Å
O ×2 at 0.9351 0.3630 0.8390; neighbours 1 Ge at 1.78 Å, 6 K at 2.70–3.49 Å
Volume 162.2 Å³ per formula unit, formation energy -398 kcal/mol

---

LiFe3P3O11
Space group P2_1/c (No. 14), 72 atoms in the conventional cell
Cell: a = 9.672 Å, b = 9.665 Å, c = 10.240 Å, β = 119.97 °
Li ×4 at 0.6904 0.6684 0.1979; neighbours 3 O at 1.89–2.03 Å
Fe ×4 at 0.1037 0.3745 0.1104; neighbours 6 O at 1.99–2.44 Å
Fe ×4 at 0.0801 0.8667 0.7693; neighbours 6 O at 2.03–2.29 Å
Fe ×4 at 0.2754 0.6329 0.6344; neighbours 6 O at 2.01–2.29 Å
P ×4 at 0.2394 0.9248 0.4363; neighbours 4 O at 1.50–1.58 Å
P ×4 at 0.4101 0.9334 0.7616; neighbours 4 O at 1.49–1.65 Å
P ×4 at 0.1067 0.1577 0.9360; neighbours 4 O at 1.52–1.57 Å
O ×4 at 0.2714 0.5209 0.8168; neighbours 1 P at 1.50 Å, 1 Li at 1.89 Å, 1 Fe at 2.18 Å
O ×4 at 0.7480 0.4788 0.7504; neighbours 1 P at 1.54 Å, 2 Fe at 2.01–2.08 Å
O ×4 at 0.0584 0.7775 0.1026; neighbours 1 P at 1.57 Å, 3 Fe at 2.13–2.44 Å
O ×4 at 0.3836 0.9706 0.5931; neighbours 2 P at 1.58–1.65 Å
O ×4 at 0.5480 0.0226 0.8641; neighbours 1 P at 1.49 Å, 1 Fe at 2.01 Å
O ×4 at 0.9129 0.4969 0.0777; neighbours 1 P at 1.57 Å, 3 Fe at 2.07–2.24 Å
O ×4 at 0.1362 0.2761 0.3138; neighbours 1 P at 1.55 Å, 1 Li at 2.03 Å, 2 Fe at 2.17–2.29 Å
O ×4 at 0.2217 0.2865 0.5934; neighbours 1 P at 1.53 Å, 1 Li at 1.91 Å, 1 Fe at 1.99 Å
O ×4 at 0.1059 0.0006 0.9328; neighbours 1 P at 1.52 Å, 2 Fe at 2.03–2.29 Å
O ×4 at 0.7785 0.2307 0.5597; neighbours 1 P at 1.52 Å, 2 Fe at 2.07–2.22 Å
O ×4 at 0.5689 0.2802 0.7199; neighbours 1 P at 1.49 Å, 1 Fe at 2.07 Å
Volume 207.3 Å³ per formula unit, formation energy -931 kcal/mol

---

Ca10Si6F
Space group I-42m (No. 121), 34 atoms in the conventional cell
Cell: a = 7.603 Å, c = 14.653 Å
Ca ×8 at 0.8327 0.8327 0.1013; neighbours 1 F at 2.33 Å, 5 Si at 3.10–3.20 Å, 8 Ca at 3.50–4.24 Å
Ca ×8 at 0.6789 0.3211 0.1093; neighbours 5 Si at 3.05–3.22 Å, 11 Ca at 3.47–4.24 Å
Ca ×4 at 0.5000 0.0000 0.2500; neighbours 4 Si at 3.06 Å, 8 Ca at 3.47–3.57 Å
Si ×4 at 0.0000 0.5000 0.5000; neighbours 8 Ca at 3.20–3.22 Å
Si ×8 at 0.6133 0.6133 0.2473; neighbours 1 Si at 2.44 Å, 8 Ca at 3.05–3.18 Å
F ×2 at 0.0000 0.0000 0.0000; neighbours 4 Ca at 2.33 Å
Volume 423.5 Å³ per formula unit, formation energy -320 kcal/mol

---

PbU2I2O13
Space group P2_1/c (No. 14), 72 atoms in the conventional cell
Cell: a = 7.722 Å, b = 6.931 Å, c = 21.265 Å, β = 100.08 °
U ×4 at 0.8879 0.6743 0.3745; neighbours 7 O at 1.83–2.52 Å
U ×4 at 0.0258 0.6970 0.2192; neighbours 7 O at 1.83–2.64 Å
Pb ×4 at 0.3662 0.8757 0.3687; neighbours 8 O at 2.54–3.00 Å
I ×4 at 0.6663 0.6826 0.5308; neighbours 3 O at 1.81 Å
I ×4 at 0.8032 0.1750 0.4509; neighbours 3 O at 1.80–1.83 Å
O ×4 at 0.8172 0.5930 0.4809; neighbours 1 I at 1.82 Å, 1 U at 2.48 Å
O ×4 at 0.7186 0.9371 0.5338; neighbours 1 I at 1.81 Å, 1 Pb at 2.62 Å
O ×4 at 0.4665 0.6829 0.4712; neighbours 1 I at 1.82 Å, 1 Pb at 2.56 Å
O ×4 at 0.8869 0.3138 0.3894; neighbours 1 I at 1.83 Å, 2 U at 2.52–2.64 Å
O ×4 at 0.9097 0.9555 0.4337; neighbours 1 I at 1.80 Å, 1 U at 2.31 Å
O ×4 at 0.5835 0.1441 0.4076; neighbours 1 I at 1.80 Å, 1 Pb at 2.54 Å
O ×4 at 0.1252 0.6526 0.4059; neighbours 1 U at 1.84 Å, 1 Pb at 2.64 Å
O ×4 at 0.6499 0.7067 0.3499; neighbours 1 U at 1.83 Å, 1 Pb at 2.58 Å
O ×4 at 0.9566 0.8822 0.3057; neighbours 3 U at 2.18–2.38 Å
O ×4 at 0.2497 0.6800 0.2646; neighbours 1 U at 1.83 Å, 1 Pb at 2.62 Å
O ×4 at 0.8053 0.7082 0.1703; neighbours 1 U at 1.84 Å, 1 Pb at 2.71 Å
O ×4 at 0.9200 0.5139 0.2907; neighbours 3 U at 2.15–2.25 Å
O ×4 at 0.4887 0.9304 0.2436; neighbours 1 Pb at 3.00 Å
Volume 280.1 Å³ per formula unit, formation energy -665 kcal/mol

---

Y2OsAg
Space group Fm-3m (No. 225), 16 atoms in the conventional cell
Cell: a = 6.949 Å
Y ×8 at 0.2500 0.2500 0.2500; neighbours 4 Os at 3.01 Å, 4 Ag at 3.01 Å, 6 Y at 3.47 Å
Ag ×4 at 0.0000 0.0000 0.5000; neighbours 8 Y at 3.01 Å, 6 Os at 3.47 Å
Os ×4 at 0.0000 0.0000 0.0000; neighbours 8 Y at 3.01 Å, 6 Ag at 3.47 Å
Volume 83.9 Å³ per formula unit, formation energy -20 kcal/mol
Same arrangement of atoms: Sc2RuPt, LiTaW2, RhPdCd2, Zr2MoTc

RbCoO2
Space group Fd-3m (No. 227), 32 atoms in the conventional cell, origin choice 2
Cell: a = 8.351 Å
Rb ×8 at 0.3750 0.8750 0.8750; neighbours 12 O at 3.46 Å
Co ×8 at 0.3750 0.3750 0.8750; neighbours 4 O at 1.81 Å
O ×16 at 0.5000 0.0000 0.5000; neighbours 2 Co at 1.81 Å, 6 Rb at 3.46 Å
Volume 72.8 Å³ per formula unit, formation energy -121 kcal/mol
Same arrangement of atoms: CsCoO2, CsNiO2, CsNbN2, RbAlO2